Mixtures of solids and their lowest-energy products at 0 K (computed)

AsF5 + SnF2 = AsF3 + SnF4   -157 ± 6 kJ/mol
GeI4 + 2 Be = Ge + 2 BeI2   -260 ± 13 kJ/mol
5 Ce2Se3 + 8 PuSe2 = Ce10Se19 + 4 Pu2Se3   -128 ± 120 kJ/mol


AsF3 + 3 Tl = As + 3 TlF
Formation energies (kJ/mol): AsF3 -869; Tl 0; As 0; TlF -326.
ΔE = 1×(0) + 3×(-326) − 1×(-869) − 3×(0) = -109 ± 13 kJ/mol

TaBr5 + ThBr4: no products of lower energy found

PrF3 + SmF3: no products of lower energy found

RbF + Fe: no products of lower energy found

Tb2S3 + Dy2S3: no products of lower energy found

CF4 + PdF2: no products of lower energy found

RuF3 + Au: no products of lower energy found

GdCl3 + Re: no products of lower energy found


AsF3 + Rh: no products of lower energy found
TmBr3 + Os: no products of lower energy found
2 CoCl2 + Th = 2 Co + ThCl4   -137 ± 3 kcal/mol
NaCl + ErCl3 = NaErCl4   -12 ± 1 kcal/mol
PrF3 + MoF6: no products of lower energy found
NdCl3 + Tc: no products of lower energy found
Bi2S3 + 2 In = 2 Bi + In2S3   -51 ± 6 kcal/mol
CaBr2 + WBr6: no products of lower energy found
Yb2O3 + HgO: no products of lower energy found
Pm2Se3 + Ce = CeSe + 2 PmSe   -44 ± 5 kcal/mol


Reactions of solids, 0 K

AsF5 + ClF3 → AsClF8   -15 ± 1.7 kcal/mol
Cs2O + 5 H2O → 2 CsH5O3   -71 ± 13 kcal/mol
La2O3 + 3 ThO2 → La2Th3O9   16 ± 5 kcal/mol


Mixtures of solids and their lowest-energy products at 0 K

18 AsF5 + 15 Mo -> 16 AsF3 + MoAs2 + 14 MoF3   -949 ± 18 kcal/mol
TlF + ErF3: no products of lower energy found
TiO2 + Bi: no products of lower energy found
GaN + AcN: no products of lower energy found
YCl3 + OsCl4: no products of lower energy found
TlBr3 + BiBr3: no products of lower energy found


2 AsF5 + 5 Zn -> 2 As + 5 ZnF2
Formation energies (eV): AsF5 -13.223; Zn 0.000; As 0.000; ZnF2 -8.007.
ΔE = 2×(0.000) + 5×(-8.007) − 2×(-13.223) − 5×(0.000) ≈ -13.59 ± 0.3 eV

Y2Te3 + HfTe2: no products of lower energy found

2 Fe2O3 + 3 Hf -> 4 Fe + 3 HfO2
Formation energies (eV): Fe2O3 -8.605; Hf 0.000; Fe 0.000; HfO2 -11.631.
ΔE = 4×(0.000) + 3×(-11.631) − 2×(-8.605) − 3×(0.000) ≈ -17.68 ± 0.3 eV

2 PbO2 + 2 P2O5 -> O2 + 2 PbP2O6
Formation energies (eV): PbO2 -2.815; P2O5 -15.773; O2 0.000; PbP2O6 -20.214.
ΔE = 1×(0.000) + 2×(-20.214) − 2×(-2.815) − 2×(-15.773) ≈ -3.25 ± 0.4 eV